Crystal structures (calculated, machine-learned potential, ±0.05 eV/atom)

Hg6S4Br3Cl
Space group C2/m (No. 12), 56 atoms in the conventional cell
Cell: a = 18.048 Å, b = 9.108 Å, c = 10.156 Å, β = 116.69 °
Hg ×8 at 0.9255 0.2278 0.2025
Hg ×4 at 0.9267 0.5000 0.7751
Hg ×4 at 0.7813 0.5000 0.2093
Hg ×8 at 0.6319 0.7320 0.5042
S ×8 at 0.9329 0.2373 0.7592
S ×8 at 0.6993 0.2624 0.7674
Br ×4 at 0.7528 0.5000 0.4967
Br ×2 at 0.5000 0.0000 0.5000
Br ×4 at 0.6236 0.0000 0.9911
Br ×2 at 0.0000 0.0000 0.5000
Cl ×4 at 0.6206 0.5000 0.9978
Volume 372.9 Å³ per formula unit, formation energy -0.452 eV/atom

Cs2FeH12S2O14
Space group P2_1/c (No. 14), 62 atoms in the conventional cell
Cell: a = 6.336 Å, b = 12.743 Å, c = 9.275 Å, β = 106.72 °
Cs ×4 at 0.3543 0.6452 0.6294
Fe ×2 at 0.0000 0.5000 0.0000
H ×4 at 0.3160 0.3585 0.0249
H ×4 at 0.3384 0.4375 0.9034
H ×4 at 0.9249 0.5972 0.7218
H ×4 at 0.0927 0.6299 0.2401
H ×4 at 0.3222 0.6009 0.2127
H ×4 at 0.0188 0.1846 0.6548
S ×4 at 0.2598 0.1437 0.1035
O ×4 at 0.8341 0.1146 0.3368
O ×4 at 0.0062 0.8895 0.3270
O ×4 at 0.2987 0.0670 0.4976
O ×4 at 0.9427 0.6805 0.3630
O ×4 at 0.6060 0.5808 0.2683
O ×4 at 0.7964 0.5777 0.5323
O ×4 at 0.6086 0.7349 0.4171
Volume 358.6 Å³ per formula unit, formation energy -1.469 eV/atom

K2GeS6O21
Space group P-3 (No. 147), 60 atoms in the conventional cell
Cell: a = 9.549 Å, c = 10.626 Å
K ×2 at 0.6667 0.3333 0.9439
K ×2 at 0.6667 0.3333 0.3705
Ge ×2 at 0.0000 0.0000 0.7451
S ×6 at 0.9302 0.2669 0.1581
S ×6 at 0.8333 0.6499 0.6525
O ×6 at 0.8766 0.8245 0.6398
O ×6 at 0.9485 0.1205 0.1465
O ×6 at 0.7660 0.2261 0.1684
O ×6 at 0.8135 0.5809 0.5314
O ×6 at 0.7151 0.5677 0.7468
O ×6 at 0.9977 0.3323 0.2992
O ×6 at 0.0307 0.3857 0.0698
Volume 419.5 Å³ per formula unit, formation energy -1.608 eV/atom
Same arrangement of atoms: Rb2GeS6O21

SrNiLaRuO6
Space group Pc (No. 7), 20 atoms in the conventional cell
Cell: a = 5.539 Å, b = 5.536 Å, c = 9.580 Å, β = 125.35 °
Sr ×2 at 0.2458 0.2226 0.2498
La ×2 at 0.7580 0.7154 0.2511
Ni ×2 at 0.0009 0.2470 0.5005
Ru ×2 at 0.5002 0.2484 0.0002
O ×2 at 0.3286 0.2423 0.7558
O ×2 at 0.1838 0.0412 0.9629
O ×2 at 0.7431 0.0314 0.5366
O ×2 at 0.6846 0.7376 0.7441
O ×2 at 0.8043 0.5337 0.5326
O ×2 at 0.2508 0.5223 0.9664
Volume 119.8 Å³ per formula unit, formation energy -2.287 eV/atom

NaNbO3
Space group Pmc2_1 (No. 26), 10 atoms in the conventional cell
Cell: a = 3.895 Å, b = 5.521 Å, c = 5.551 Å
Na ×2 at 0.0000 0.7238 0.4676
Nb ×2 at 0.5000 0.2399 0.4772
O ×2 at 0.5000 0.5542 0.7134
O ×2 at 0.5000 0.0546 0.8159
O ×2 at 0.0000 0.7435 0.0259
Volume 59.7 Å³ per formula unit, formation energy -2.718 eV/atom

KTiS2
Space group R3m (No. 160), 12 atoms in the conventional cell
Cell: a = 3.596 Å, c = 21.953 Å
K ×3 at 0.0000 0.0000 0.1819
Ti ×3 at 0.0000 0.0000 0.0132
S ×3 at 0.3333 0.6667 0.2834
S ×3 at 0.3333 0.6667 0.0771
Volume 81.9 Å³ per formula unit, formation energy -1.530 eV/atom
Same arrangement of atoms: CsTiS2